Crystal structures of Ba2FeNbO6 (calculated, from a machine-learned potential, ±6 kJ/mol)

a) P1, 172.9 Å³ per formula unit, energy above the lowest 198.0 kJ/mol
   Ba: 7 O at 2.60–2.96 Å
   Nb: 5 O at 1.83–2.05 Å
   Fe: 5 O at 1.82–2.45 Å
   O: 0 to 1 Nb at 1.83–2.05 Å, 0 to 1 Fe at 1.82–2.45 Å, 2 to 3 Ba at 2.60–2.96 Å

b) P-3m1, 135.6 Å³ per formula unit, energy above the lowest 25.1 kJ/mol
   Ba: 12 O at 2.78–3.09 Å
   Nb: 6 O at 1.96–2.01 Å, 0 to 1 Fe at 2.74 Å
   Fe: 6 O at 1.97–2.10 Å, 0 to 1 Nb at 2.74 Å
   O: 1 Nb at 1.96–2.01 Å, 1 Fe at 1.97–2.10 Å, 4 Ba at 2.78–3.09 Å

c) Fm-3m, 131.2 Å³ per formula unit, energy above the lowest 0.0 kJ/mol
   Ba: 12 O at 2.85 Å
   Nb: 6 O at 1.99 Å
   Fe: 6 O at 2.04 Å
   O: 1 Nb at 1.99 Å, 1 Fe at 2.04 Å, 4 Ba at 2.85 Å

d) P6_3/mmc, 134.7 Å³ per formula unit, energy above the lowest 27.4 kJ/mol
   Ba: 12 O at 2.72–3.12 Å
   Nb: 6 O at 1.94–2.05 Å
   Fe: 6 O at 1.99–2.07 Å, 1 Fe at 2.53 Å
   O: 0 to 2 Nb at 1.94–2.05 Å, 4 Ba at 2.72–3.12 Å, 0 to 2 Fe at 1.99–2.07 Å

---

Crystal structures of NbC (±7 meV/atom)

a) Pm-3m, 21.3 Å³ per formula unit, energy above the lowest 997 meV/atom; a = 2.772 Å
   Nb (0.000, 0.000, 0.000): 8 C at 2.40 Å, 18 Nb at 2.77–3.92 Å
   C (0.500, 0.500, 0.500): 8 Nb at 2.40 Å

b) Fm-3m, 22.2 Å³ per formula unit, energy above the lowest 0 meV/atom; a = 4.461 Å
   Nb (0.000, 0.500, 0.000): 6 C at 2.23 Å, 12 Nb at 3.15 Å
   C (0.000, 0.000, 0.000): 6 Nb at 2.23 Å

c) P6_3/mmc, 23.3 Å³ per formula unit, energy above the lowest 408 meV/atom; a = 3.098 Å, c = 5.607 Å
   Nb (0.000, 0.000, 0.000): 6 C at 2.27 Å, 8 Nb at 2.80–3.10 Å
   C (0.667, 0.333, 0.750): 6 Nb at 2.27 Å

---

Crystal structures of Nb4C3

a) Pm-3m, 86.8 Å³ per formula unit, relative energy 102 meV/atom; a = 4.427 Å
   Nb (0.000, 0.500, 0.000): 4 C at 2.21 Å, 12 Nb at 3.13 Å
   Nb (0.500, 0.500, 0.500): 6 C at 2.21 Å, 12 Nb at 3.13 Å
   C (0.500, 0.000, 0.500): 6 Nb at 2.21 Å
b) R-3m, 86.3 Å³ per formula unit, relative energy 0 meV/atom; a = 3.137 Å, c = 30.388 Å
   Nb (0.000, 0.000, 0.623): 6 C at 2.22–2.25 Å, 12 Nb at 3.06–3.21 Å
   Nb (0.333, 0.667, 0.542): 3 C at 2.16 Å, 12 Nb at 3.06–3.14 Å
   C (0.333, 0.667, 0.419): 6 Nb at 2.16–2.22 Å
   C (0.667, 0.333, 0.333): 6 Nb at 2.25 Å
c) R3m, 86.2 Å³ per formula unit, relative energy 20 meV/atom; a = 3.127 Å, c = 30.520 Å
   Nb (0.333, 0.667, 0.041): 6 C at 2.25 Å, 12 Nb at 3.10–3.20 Å
   Nb (0.333, 0.667, 0.291): 3 C at 2.15 Å, 12 Nb at 3.09–3.13 Å
   Nb (0.000, 0.000, 0.209): 3 C at 2.17 Å, 12 Nb at 3.08–3.13 Å
   Nb (0.667, 0.333, 0.127): 6 C at 2.22 Å, 12 Nb at 3.08–3.20 Å
   C (0.333, 0.667, 0.169): 6 Nb at 2.17–2.22 Å
   C (0.667, 0.333, 0.329): 6 Nb at 2.15–2.26 Å
   C (0.000, 0.000, 0.085): 6 Nb at 2.23–2.25 Å

---

Crystal structures of Mg6NbCO8

A) Pm, 158.9 Å³ per formula unit, relative energy 0 meV/atom
   Mg: 5 to 6 O at 1.98–2.36 Å
   Nb: 4 O at 1.96–2.27 Å, 1 C at 2.04 Å
   C: 2 O at 1.38 Å, 1 Nb at 2.04 Å
   O: 0 to 6 Mg at 1.98–2.36 Å, 0 to 1 Nb at 1.96–2.27 Å, 0 to 1 C at 1.38 Å

B) P1, 160.7 Å³ per formula unit, relative energy 113 meV/atom
   Mg: 5 to 6 O at 2.04–2.59 Å
   Nb: 6 O at 2.06–2.12 Å
   C: 2 O at 1.45 Å
   O: 3 to 6 Mg at 2.04–2.59 Å, 0 to 2 Nb at 2.06–2.12 Å, 0 to 1 C at 1.45 Å

---

Crystal structures of Nb2C3N6 (±1.7 kcal/mol)

A) C2, 127.4 Å³ per formula unit, energy above the lowest 12.7 kcal/mol; a = 9.710 Å, b = 5.130 Å, c = 5.914 Å, β = 120.1 °
   Nb (0.326, 0.489, 0.999): 6 N at 2.12–2.19 Å
   C (0.345, 0.344, 0.512): 2 N at 1.22 Å
   C (0.000, 0.324, 0.500): 2 N at 1.22 Å
   N (0.395, 0.818, 0.271): 1 C at 1.22 Å, 2 Nb at 2.12–2.19 Å
   N (0.269, 0.305, 0.276): 1 C at 1.22 Å, 2 Nb at 2.15–2.19 Å
   N (0.077, 0.883, 0.252): 1 C at 1.23 Å, 2 Nb at 2.19 Å

B) C2/c, 127.8 Å³ per formula unit, energy above the lowest 0.0 kcal/mol; a = 9.573 Å, b = 5.279 Å, c = 10.691 Å, β = 108.9 °
   Nb (0.435, 0.780, 0.501): 6 N at 2.12–2.28 Å, 1 Nb at 2.64 Å
   C (0.332, 0.083, 0.231): 2 N at 1.22 Å
   C (0.000, 0.077, 0.250): 2 N at 1.23 Å
   N (0.379, 0.061, 0.351): 1 C at 1.23 Å, 2 Nb at 2.12 Å
   N (0.015, 0.072, 0.368): 1 C at 1.23 Å, 2 Nb at 2.12–2.28 Å
   N (0.212, 0.611, 0.389): 1 C at 1.22 Å, 2 Nb at 2.18–2.26 Å

---

Crystal structures of Nb2C (±0.5 kcal/mol)

a) P-3m1, 41.7 Å³ per formula unit, energy above the lowest 0.4 kcal/mol; a = 3.116 Å, c = 4.957 Å
   Nb (0.667, 0.333, 0.249): 3 C at 2.19 Å, 12 Nb at 3.06–3.12 Å
   C (0.000, 0.000, 0.500): 6 Nb at 2.19 Å
b) Pnma, 41.6 Å³ per formula unit, energy above the lowest 0.0 kcal/mol; a = 10.887 Å, b = 3.088 Å, c = 4.947 Å
   Nb (0.296, 0.750, 0.737): 3 C at 2.17–2.23 Å, 12 Nb at 2.98–3.14 Å
   Nb (0.545, 0.250, 0.753): 3 C at 2.17–2.19 Å, 12 Nb at 2.98–3.14 Å
   C (0.376, 0.250, 0.992): 6 Nb at 2.17–2.23 Å